# Crystal structures (computed, ±0.05 eV per atom)

### VNi3
Space group R-3m (No. 166), 12 atoms in the conventional cell
Cell: a = 2.519 Å, c = 24.637 Å
V ×3 at 0.3333 0.6667 0.6667; neighbours 6 V at 2.52 Å, 6 Ni at 2.54 Å
Ni ×6 at 0.3333 0.6667 0.9156; neighbours 9 Ni at 2.49–2.52 Å, 3 V at 2.54 Å
Ni ×3 at 0.6667 0.3333 0.8333; neighbours 12 Ni at 2.49–2.52 Å
Volume 45.1 Å³ per formula unit, formation energy -0.04 eV per formula unit
Same arrangement of atoms: MgAg3, MoNi3, FePd3, Li3Cd

### Co7Ru2O12
Space group C2/c (No. 15), 84 atoms in the conventional cell
Cell: a = 8.059 Å, b = 8.442 Å, c = 12.620 Å, β = 107.00 °
Co ×8 at 0.6579 0.1237 0.0778; neighbours 4 O at 1.93–1.97 Å
Co ×8 at 0.6706 0.9927 0.8360; neighbours 6 O at 1.90–1.93 Å
Co ×4 at 0.0000 0.0000 0.5000; neighbours 6 O at 1.92–1.94 Å
Co ×4 at 0.0000 0.1311 0.7500; neighbours 4 O at 1.94 Å
Co ×4 at 0.2500 0.7500 0.5000; neighbours 6 O at 1.92 Å
Ru ×8 at 0.5763 0.7511 0.1743; neighbours 6 O at 2.00–2.05 Å, 1 Ru at 2.56 Å
O ×8 at 0.7590 0.9784 0.9940; neighbours 4 Co at 1.92–1.95 Å
O ×8 at 0.3256 0.7808 0.1617; neighbours 2 Co at 1.91–1.97 Å, 2 Ru at 2.00 Å
O ×8 at 0.5164 0.7286 0.0079; neighbours 3 Co at 1.92–1.95 Å, 1 Ru at 2.02 Å
O ×8 at 0.4267 0.9941 0.3226; neighbours 3 Co at 1.93 Å, 1 Ru at 2.05 Å
O ×8 at 0.3185 0.7681 0.6585; neighbours 3 Co at 1.90–1.95 Å, 1 Ru at 2.03 Å
O ×8 at 0.0896 0.9903 0.6582; neighbours 3 Co at 1.91–1.94 Å, 1 Ru at 2.05 Å
Volume 205.3 Å³ per formula unit, formation energy -26.06 eV per formula unit

### HfVAu2
Space group Pmm2 (No. 25), 4 atoms in the conventional cell
Cell: a = 3.012 Å, b = 4.638 Å, c = 4.916 Å
Hf ×1 at 0.0000 0.5000 0.3078; neighbours 8 Au at 2.86–2.89 Å, 4 V at 2.97–3.84 Å, 2 Hf at 3.01 Å
V ×1 at 0.0000 0.0000 0.9299; neighbours 8 Au at 2.79–2.98 Å, 4 Hf at 2.97–3.84 Å, 2 V at 3.01 Å
Au ×1 at 0.5000 0.5000 0.8094; neighbours 4 V at 2.83 Å, 4 Hf at 2.88 Å, 4 Au at 2.91–3.01 Å
Au ×1 at 0.5000 0.0000 0.4529; neighbours 4 V at 2.79–2.98 Å, 4 Hf at 2.86 Å, 4 Au at 2.91–3.01 Å
Volume 68.7 Å³ per formula unit, formation energy -0.99 eV per formula unit

### K2CuTaSe4
Space group C2/c (No. 15), 32 atoms in the conventional cell
Cell: a = 13.404 Å, b = 5.720 Å, c = 13.613 Å, β = 119.41 °
K ×8 at 0.1801 0.8742 0.1097; neighbours 8 Se at 3.43–3.62 Å
Ta ×4 at 0.0000 0.8756 0.7500; neighbours 4 Se at 2.39 Å
Cu ×4 at 0.0000 0.6249 0.2500; neighbours 4 Se at 2.45 Å
Se ×8 at 0.8383 0.8833 0.1340; neighbours 1 Ta at 2.39 Å, 1 Cu at 2.45 Å, 4 K at 3.44–3.62 Å
Se ×8 at 0.0468 0.6341 0.6342; neighbours 1 Ta at 2.40 Å, 1 Cu at 2.46 Å, 4 K at 3.43–3.61 Å
Volume 227.3 Å³ per formula unit, formation energy -8.60 eV per formula unit

# Crystal structure (±3 kJ/mol per atom)

Li3Sn2P3O12
Space group P2_1/c (No. 14), 80 atoms in the conventional cell
Cell: a = 8.529 Å, b = 9.125 Å, c = 15.264 Å, β = 123.42 °
Li ×4 at 0.7811 0.9748 0.8606; neighbours 4 O at 1.86–2.12 Å
Li ×4 at 0.1282 0.4105 0.1929; neighbours 4 O at 2.02–2.15 Å
Li ×4 at 0.4876 0.7379 0.6974; neighbours 4 O at 1.92–1.99 Å
Sn ×4 at 0.3739 0.0473 0.5875; neighbours 6 O at 2.18–2.84 Å
Sn ×4 at 0.1513 0.4601 0.3991; neighbours 6 O at 1.99–2.08 Å
P ×4 at 0.9350 0.2412 0.9882; neighbours 4 O at 1.51–1.56 Å
P ×4 at 0.5409 0.4110 0.6440; neighbours 4 O at 1.50–1.58 Å
P ×4 at 0.2013 0.1276 0.3172; neighbours 4 O at 1.51–1.56 Å
O ×4 at 0.9163 0.6423 0.9488; neighbours 1 P at 1.52 Å, 1 Li at 2.04 Å, 1 Sn at 2.38 Å
O ×4 at 0.6837 0.8862 0.7309; neighbours 1 P at 1.52 Å, 2 Li at 1.86–1.99 Å, 1 Sn at 2.75 Å
O ×4 at 0.0472 0.8364 0.0969; neighbours 1 P at 1.56 Å, 1 Sn at 2.06 Å, 1 Li at 2.12 Å
O ×4 at 0.3559 0.5837 0.4128; neighbours 1 P at 1.54 Å, 1 Sn at 1.99 Å
O ×4 at 0.9726 0.1211 0.0699; neighbours 1 P at 1.55 Å, 1 Li at 1.96 Å, 1 Sn at 2.01 Å
O ×4 at 0.5942 0.5418 0.7175; neighbours 1 P at 1.53 Å, 2 Li at 1.95–2.02 Å, 1 Sn at 2.84 Å
O ×4 at 0.3096 0.0739 0.4293; neighbours 1 P at 1.51 Å, 1 Sn at 2.18 Å
O ×4 at 0.5687 0.2667 0.6984; neighbours 1 P at 1.50 Å, 1 Li at 1.92 Å, 1 Sn at 2.56 Å
O ×4 at 0.1576 0.2939 0.3137; neighbours 1 P at 1.56 Å, 1 Sn at 2.02 Å, 1 Li at 2.02 Å
O ×4 at 0.7362 0.2984 0.9341; neighbours 1 P at 1.51 Å, 1 Li at 1.94 Å, 1 Sn at 2.41 Å
O ×4 at 0.3232 0.4218 0.5564; neighbours 1 P at 1.58 Å, 1 Li at 1.97 Å, 1 Sn at 2.04 Å
O ×4 at 0.0162 0.0386 0.2540; neighbours 1 P at 1.55 Å, 1 Sn at 2.08 Å, 1 Li at 2.15 Å
Volume 247.9 Å³ per formula unit, formation energy -4566 kJ/mol